## Relaxed crystal structures (calculated, machine-learned potential, ±0.05 eV/atom)

TiH20C8N2F6
Space group P1 (No. 1), 37 atoms in the conventional cell
Cell: a = 7.448 Å, b = 8.036 Å, c = 8.144 Å, α = 60.85 °, β = 88.45 °, γ = 62.42 °
Ti ×1; neighbours 6 F at 1.78–2.06 Å
H ×1; neighbours 1 C at 1.08 Å
H ×1; neighbours 1 C at 1.09 Å
H ×1; neighbours 1 C at 1.09 Å
H ×1; neighbours 1 C at 1.08 Å
H ×1; neighbours 1 C at 1.09 Å
H ×1; neighbours 1 C at 1.08 Å
H ×1; neighbours 1 C at 1.09 Å
H ×1; neighbours 1 C at 1.09 Å
H ×1; neighbours 1 C at 1.09 Å
H ×1; neighbours 1 C at 1.09 Å
H ×1; neighbours 1 C at 1.09 Å
H ×1; neighbours 1 C at 1.09 Å
H ×1; neighbours 1 C at 1.08 Å
H ×1; neighbours 1 C at 1.09 Å
H ×1; neighbours 1 C at 1.08 Å
H ×1; neighbours 1 C at 1.09 Å
H ×1; neighbours 1 C at 1.08 Å
H ×1; neighbours 1 C at 1.09 Å
H ×1; neighbours 1 C at 1.10 Å
H ×1; neighbours 1 C at 1.10 Å
C ×1; neighbours 3 H at 1.08 Å, 1 N at 1.49 Å
C ×1; neighbours 3 H at 1.09 Å, 1 N at 1.49 Å
C ×1; neighbours 3 H at 1.08 Å, 1 N at 1.48 Å
C ×1; neighbours 3 H at 1.08 Å, 1 N at 1.49 Å
C ×1; neighbours 3 H at 1.08 Å, 1 N at 1.49 Å
C ×1; neighbours 3 H at 1.08 Å, 1 N at 1.49 Å
C ×1; neighbours 1 H at 1.10 Å, 1 N at 1.52 Å
C ×1; neighbours 1 H at 1.10 Å, 1 N at 1.51 Å
N ×1; neighbours 4 C at 1.48–1.52 Å
N ×1; neighbours 4 C at 1.49–1.51 Å
F ×1; neighbours 1 Ti at 2.06 Å
F ×1; neighbours 1 Ti at 2.03 Å
F ×1; neighbours 1 Ti at 1.82 Å
F ×1; neighbours 1 Ti at 1.78 Å
F ×1; neighbours 1 Ti at 1.78 Å
F ×1; neighbours 1 Ti at 1.82 Å
Volume 364.7 Å³ per formula unit, formation energy -0.582 eV/atom

---

Tb5NiPb3
Space group P6_3/mcm (No. 193), 18 atoms in the conventional cell
Cell: a = 9.090 Å, c = 6.577 Å
Tb ×6; neighbours 2 Ni at 2.76 Å, 5 Pb at 3.15–3.57 Å, 10 Tb at 3.85–3.97 Å
Tb ×4; neighbours 6 Pb at 3.24 Å, 8 Tb at 3.29–3.87 Å
Ni ×2; neighbours 6 Tb at 2.76 Å
Pb ×6; neighbours 9 Tb at 3.15–3.57 Å
Volume 235.3 Å³ per formula unit, formation energy -0.702 eV/atom
Same arrangement of atoms: La5Pb3Sb, Er5NiPb3, Y5Si3C, V5CAs3

---

MgCo3TeO8
Space group C2/m (No. 12), 26 atoms in the conventional cell
Cell: a = 9.988 Å, b = 5.883 Å, c = 6.227 Å, β = 127.99 °
Mg ×2; neighbours 6 O at 2.01–2.09 Å
Co ×4; neighbours 6 O at 1.91–1.95 Å
Co ×2; neighbours 6 O at 1.98–2.22 Å
Te ×2; neighbours 6 O at 1.93 Å
O ×8; neighbours 2 Co at 1.93–2.22 Å, 1 Te at 1.93 Å, 1 Mg at 2.09 Å
O ×4; neighbours 3 Co at 1.91–1.98 Å, 1 Mg at 2.01 Å
O ×4; neighbours 1 Te at 1.94 Å, 2 Co at 1.95 Å
Volume 144.2 Å³ per formula unit, formation energy -1.490 eV/atom


AgEuO3
Space group Pm (No. 6), 5 atoms in the conventional cell
Cell: a = 4.145 Å, b = 3.984 Å, c = 4.255 Å, β = 97.31 °
Eu ×1 at 0.5851 0.5000 0.3674
Ag ×1 at 0.9917 0.0000 0.0090
O ×1 at 0.0149 0.5000 0.0787
O ×1 at 0.4909 0.0000 0.0350
O ×1 at 0.9175 0.0000 0.5098
Volume 69.7 Å³ per formula unit, formation energy -1.358 eV/atom

---

ErMo6Se8
Space group R-3 (No. 148), 45 atoms in the conventional cell
Cell: a = 9.343 Å, c = 11.757 Å
Er ×3 at 0.0000 0.0000 0.0000
Mo ×18 at 0.3134 0.4926 0.2619
Se ×6 at 0.3333 0.6667 0.4301
Se ×18 at 0.3825 0.0104 0.2498
Volume 296.3 Å³ per formula unit, formation energy -0.830 eV/atom

---

Dy2Mn2O7
Space group Fd-3m (No. 227), 88 atoms in the conventional cell, origin choice 2
Cell: a = 9.894 Å
Dy ×16 at 0.2500 0.0000 0.7500
Mn ×16 at 0.0000 0.0000 0.0000
O ×48 at 0.0791 0.8750 0.8750
O ×8 at 0.3750 0.8750 0.8750
Volume 121.1 Å³ per formula unit, formation energy -2.884 eV/atom

---

Nb3B3C
Space group Cmcm (No. 63), 28 atoms in the conventional cell
Cell: a = 3.247 Å, b = 28.681 Å, c = 3.118 Å
Nb ×4 at 0.5000 0.4530 0.7500
Nb ×4 at 0.0000 0.2874 0.7500
Nb ×4 at 0.5000 0.3618 0.2500
B ×4 at 0.5000 0.0156 0.7500
B ×4 at 0.0000 0.3878 0.7500
B ×4 at 0.5000 0.0789 0.7500
C ×4 at 0.0000 0.2126 0.7500
Volume 72.6 Å³ per formula unit, formation energy -0.776 eV/atom

---

AgTbH10C20N6O8
Space group C2/c (No. 15), 184 atoms in the conventional cell
Cell: a = 14.352 Å, b = 16.637 Å, c = 9.183 Å, β = 117.12 °
Tb ×4 at 0.5000 0.4081 0.7500
Ag ×4 at 0.5000 0.1364 0.7500
H ×8 at 0.5770 0.2429 0.3749
H ×8 at 0.7542 0.1845 0.8828
H ×8 at 0.8045 0.0514 0.5259
H ×8 at 0.5998 0.2303 0.1223
H ×8 at 0.6776 0.9936 0.2966
C ×8 at 0.6857 0.1439 0.4317
C ×8 at 0.6360 0.2061 0.4688
C ×8 at 0.6623 0.2215 0.6321
C ×8 at 0.7364 0.1741 0.7563
C ×8 at 0.7878 0.1134 0.7164
C ×8 at 0.7637 0.0989 0.5539
C ×8 at 0.6116 0.1661 0.1281
C ×8 at 0.6519 0.0440 0.2140
C ×8 at 0.6055 0.2869 0.6709
C ×8 at 0.8626 0.0574 0.8457
N ×8 at 0.6530 0.1211 0.2661
N ×8 at 0.5880 0.1190 0.0017
N ×8 at 0.6138 0.0411 0.0553
O ×8 at 0.5405 0.3295 0.5562
O ×8 at 0.6231 0.2969 0.8178
O ×8 at 0.8696 0.0635 0.9864
O ×8 at 0.9076 0.0054 0.8014
Volume 487.9 Å³ per formula unit, formation energy -0.427 eV/atom

---

TbOsO3
Space group P1 (No. 1), 5 atoms in the conventional cell
Cell: a = 3.991 Å, b = 3.998 Å, c = 4.000 Å, α = 81.53 °, β = 81.40 °, γ = 82.25 °
Tb ×1 at 0.0819 0.0829 0.0834
Os ×1 at 0.4845 0.4877 0.4856
O ×1 at 0.9890 0.5521 0.3885
O ×1 at 0.3889 0.9887 0.5545
O ×1 at 0.5557 0.3886 0.9880
Volume 62.0 Å³ per formula unit, formation energy -1.943 eV/atom